# Polymorphs of KPbN (calculated, from a machine-learned potential, ±0.5 kcal/mol)

a) P3m1, 65.1 Å³ per formula unit, relative energy 0.0 kcal/mol; a = 3.539 Å, c = 6.001 Å
   K (0.667, 0.333, 0.994): 3 N at 2.70 Å
   Pb (0.333, 0.667, 0.511): 3 N at 2.34 Å
   N (0.000, 0.000, 0.701): 3 Pb at 2.34 Å, 3 K at 2.70 Å

b) Pnma, 71.4 Å³ per formula unit, relative energy 5.2 kcal/mol; a = 12.287 Å, b = 3.498 Å, c = 6.642 Å
   K (0.624, 0.250, 0.004): 3 N at 2.83–2.91 Å
   Pb (0.612, 0.250, 0.516): 3 N at 2.30 Å
   N (0.963, 0.250, 0.193): 3 Pb at 2.30 Å, 3 K at 2.83–2.91 Å

c) Cm, 79.0 Å³ per formula unit, relative energy 14.9 kcal/mol; a = 6.945 Å, b = 6.939 Å, c = 3.408 Å, β = 105.9 °
   K (0.054, 0.000, 0.970): 2 N at 2.65–2.72 Å
   Pb (0.571, 0.000, 0.279): 2 N at 2.18–2.20 Å
   N (0.365, 0.000, 0.660): 2 Pb at 2.18–2.20 Å, 2 K at 2.65–2.72 Å

# Polymorphs of KPdN (±1.9 kJ/mol)

a) P-6m2, 78.3 Å³ per formula unit, energy above the lowest 24.2 kJ/mol
   K: 3 N at 2.85 Å
   Pd: 2 N at 1.85 Å
   N: 2 Pd at 1.85 Å, 3 K at 2.85 Å
b) P4_2/mmc, 61.1 Å³ per formula unit, energy above the lowest 0.0 kJ/mol
   K: 4 N at 2.88 Å
   Pd: 2 N at 1.87 Å
   N: 2 Pd at 1.87 Å, 4 K at 2.88 Å
c) Pnma, 60.5 Å³ per formula unit, energy above the lowest 18.0 kJ/mol
   K: 4 N at 2.80–3.14 Å
   Pd: 3 N at 1.94–2.47 Å, 2 Pd at 2.60 Å
   N: 3 Pd at 1.94–2.47 Å, 4 K at 2.80–3.14 Å

# Polymorphs of KPm3 (±3 kJ/mol)

A) I4/mmm, 148.5 Å³ per formula unit, relative energy 0.0 kJ/mol; a = 5.235 Å, c = 10.838 Å
   K (0.500, 0.500, 0.500): 12 Pm at 3.70–3.77 Å
   Pm (0.000, 0.500, 0.250): 8 Pm at 3.70–3.77 Å, 4 K at 3.77 Å
   Pm (0.500, 0.500, 0.000): 4 K at 3.70 Å, 8 Pm at 3.77 Å
B) Pm-3m, 148.5 Å³ per formula unit, relative energy 4.7 kJ/mol; a = 5.296 Å
   K (0.500, 0.500, 0.500): 12 Pm at 3.74 Å
   Pm (0.500, 0.000, 0.000): 4 K at 3.74 Å, 8 Pm at 3.74 Å